Relaxed crystal structures (computed, from a machine-learned potential, ±0.05 eV/atom)

### BaCuB2O5
Space group C2 (No. 5), 18 atoms in the conventional cell
Cell: a = 6.458 Å, b = 9.142 Å, c = 3.951 Å, β = 96.27 °
Ba ×2 at 0.0000 0.9963 0.0000; neighbours 10 O at 2.69–3.00 Å
Cu ×2 at 0.0000 0.4064 0.5000; neighbours 4 O at 1.91–1.94 Å
B ×4 at 0.8210 0.6924 0.5989; neighbours 3 O at 1.35–1.41 Å
O ×2 at 0.0000 0.7629 0.5000; neighbours 2 B at 1.41 Å, 2 Ba at 2.91 Å
O ×4 at 0.2148 0.5482 0.4659; neighbours 1 B at 1.36 Å, 1 Cu at 1.91 Å, 2 Ba at 2.69–2.78 Å
O ×4 at 0.1880 0.2733 0.7624; neighbours 1 B at 1.35 Å, 1 Cu at 1.94 Å, 2 Ba at 2.95–3.00 Å
Volume 115.9 Å³ per formula unit, formation energy -2.525 eV/atom

### CsTh3F13
Space group Pmc2_1 (No. 26), 34 atoms in the conventional cell
Cell: a = 8.121 Å, b = 7.533 Å, c = 8.570 Å
Cs ×2 at 0.0000 0.3937 0.7909; neighbours 13 F at 2.84–3.68 Å
Th ×2 at 0.5000 0.6101 0.5858; neighbours 9 F at 2.29–2.46 Å
Th ×4 at 0.2486 0.8963 0.9238; neighbours 9 F at 2.31–2.45 Å
F ×2 at 0.0000 0.0567 0.9400; neighbours 2 Th at 2.36 Å, 1 Cs at 2.84 Å
F ×2 at 0.5000 0.8624 0.7677; neighbours 3 Th at 2.45 Å
F ×4 at 0.2487 0.6785 0.7287; neighbours 2 Th at 2.34–2.44 Å, 1 Cs at 2.99 Å
F ×4 at 0.1980 0.9545 0.1867; neighbours 2 Th at 2.33–2.36 Å, 1 Cs at 3.20 Å
F ×2 at 0.5000 0.8993 0.0504; neighbours 2 Th at 2.31 Å
F ×2 at 0.0000 0.7330 0.9543; neighbours 2 Th at 2.38 Å, 2 Cs at 2.91–3.04 Å
F ×4 at 0.3295 0.1904 0.9525; neighbours 2 Th at 2.32–2.34 Å, 1 Cs at 3.38 Å
F ×4 at 0.6934 0.3854 0.5413; neighbours 2 Th at 2.34–2.40 Å, 2 Cs at 3.28–3.68 Å
F ×2 at 0.5000 0.5350 0.3213; neighbours 2 Th at 2.29–2.34 Å
Volume 262.1 Å³ per formula unit, formation energy -4.288 eV/atom

### Ba2HfO4
Space group I4/mmm (No. 139), 14 atoms in the conventional cell
Cell: a = 4.151 Å, c = 13.417 Å
Ba ×4 at 0.5000 0.5000 0.8525; neighbours 9 O at 2.63–2.94 Å
Hf ×2 at 0.5000 0.5000 0.5000; neighbours 6 O at 2.08–2.10 Å
O ×4 at 0.5000 0.0000 0.5000; neighbours 2 Hf at 2.08 Å, 4 Ba at 2.87 Å
O ×4 at 0.5000 0.5000 0.6568; neighbours 1 Hf at 2.10 Å, 5 Ba at 2.63–2.94 Å
Volume 115.6 Å³ per formula unit, formation energy -3.512 eV/atom

### Dy2RuPd
Space group Fm-3m (No. 225), 16 atoms in the conventional cell
Cell: a = 6.815 Å
Dy ×8 at 0.2500 0.2500 0.2500; neighbours 4 Ru at 2.95 Å, 4 Pd at 2.95 Å, 6 Dy at 3.41 Å
Pd ×4 at 0.0000 0.0000 0.0000; neighbours 8 Dy at 2.95 Å, 6 Ru at 3.41 Å
Ru ×4 at 0.5000 0.5000 0.5000; neighbours 8 Dy at 2.95 Å, 6 Pd at 3.41 Å
Volume 79.1 Å³ per formula unit, formation energy -0.640 eV/atom

### Mg5Sn
Space group Amm2 (No. 38), 12 atoms in the conventional cell
Cell: a = 5.153 Å, b = 3.268 Å, c = 16.194 Å
Mg ×2 at 0.5000 0.0000 0.9999; neighbours 12 Mg at 3.13–3.27 Å
Mg ×2 at 0.5000 0.0000 0.6682; neighbours 8 Mg at 3.15–3.27 Å, 4 Sn at 3.18 Å
Mg ×2 at 0.5000 0.5000 0.8348; neighbours 10 Mg at 3.13–3.27 Å, 2 Sn at 3.15 Å
Mg ×2 at 0.0000 0.0000 0.8871; neighbours 2 Sn at 3.13 Å, 10 Mg at 3.16–3.27 Å
Mg ×2 at 0.0000 0.0000 0.5543; neighbours 10 Mg at 3.16–3.27 Å, 2 Sn at 3.18 Å
Sn ×2 at 0.0000 0.5000 0.7225; neighbours 10 Mg at 3.13–3.18 Å, 2 Sn at 3.27 Å
Volume 136.4 Å³ per formula unit, formation energy -0.050 eV/atom

### MnFeH14O7F5
Space group C2/c (No. 15), 224 atoms in the conventional cell
Cell: a = 11.426 Å, b = 13.378 Å, c = 13.599 Å, β = 103.00 °
Mn ×4 at 0.5000 0.4966 0.2500; neighbours 6 O at 2.09–2.28 Å
Mn ×4 at 0.5000 0.9991 0.2500; neighbours 4 O at 2.11 Å, 2 H at 2.25 Å
Fe ×4 at 0.7500 0.2500 0.0000; neighbours 4 F at 1.91 Å, 2 O at 2.06 Å
Fe ×4 at 0.2500 0.7500 0.5000; neighbours 6 F at 1.90–1.98 Å
H ×8 at 0.6176 0.3788 0.0824; neighbours 1 O at 0.98 Å
H ×8 at 0.5232 0.3119 0.0108; neighbours 1 O at 0.97 Å
H ×8 at 0.8647 0.9416 0.0622; neighbours 1 O at 0.97 Å
H ×8 at 0.8070 0.0427 0.0868; neighbours 1 O at 0.98 Å
H ×8 at 0.2195 0.9794 0.1986; neighbours 1 O at 0.97 Å
H ×8 at 0.1456 0.0511 0.1163; neighbours 1 O at 0.98 Å
H ×8 at 0.5494 0.6991 0.3007; neighbours 1 O at 0.98 Å
H ×8 at 0.5542 0.2974 0.2982; neighbours 1 O at 0.98 Å
H ×8 at 0.6076 0.0684 0.4471; neighbours 1 O at 0.98 Å
H ×8 at 0.6196 0.9527 0.4473; neighbours 1 O at 0.98 Å
H ×8 at 0.6551 0.8507 0.2702; neighbours 1 O at 0.98 Å
H ×8 at 0.6525 0.8880 0.1591; neighbours 1 O at 1.00 Å
H ×8 at 0.5959 0.1409 0.2247; neighbours 1 Mn at 2.25 Å
H ×8 at 0.5812 0.1240 0.1707
O ×8 at 0.8741 0.9968 0.1100; neighbours 2 H at 0.97 Å, 1 Mn at 2.11 Å
O ×4 at 0.5000 0.6559 0.2500; neighbours 2 H at 0.98 Å, 1 Mn at 2.13 Å
O ×4 at 0.5000 0.3404 0.2500; neighbours 2 H at 0.98 Å, 1 Mn at 2.09 Å
O ×8 at 0.1404 0.9903 0.1552; neighbours 2 H at 0.97 Å, 1 Mn at 2.28 Å
O ×8 at 0.5885 0.0094 0.4038; neighbours 2 H at 0.98 Å, 1 Mn at 2.11 Å
O ×8 at 0.6440 0.9100 0.2270; neighbours 2 H at 0.98–1.00 Å, 1 Mn at 2.11 Å
O ×8 at 0.7911 0.1961 0.2799
O ×8 at 0.6076 0.3155 0.0455; neighbours 2 H at 0.97 Å, 1 Fe at 2.06 Å
F ×8 at 0.6460 0.2228 0.8721; neighbours 1 Fe at 1.91 Å
F ×8 at 0.2977 0.8775 0.9591; neighbours 1 Fe at 1.91 Å
F ×8 at 0.3576 0.7743 0.6260; neighbours 1 Fe at 1.90 Å
F ×8 at 0.6648 0.1436 0.5513; neighbours 1 Fe at 1.94 Å
F ×8 at 0.3650 0.6492 0.4721; neighbours 1 Fe at 1.98 Å
Volume 253.2 Å³ per formula unit, formation energy -1.300 eV/atom